Relaxed crystal structures (calculated, ±0.05 eV/atom)

BaMg3
Space group I4/mmm (No. 139), 8 atoms in the conventional cell
Cell: a = 5.540 Å, c = 7.808 Å
Ba ×2 at 0.5000 0.5000 0.5000; neighbours 14 Mg at 3.39–3.92 Å
Mg ×2 at 0.5000 0.5000 0.0000; neighbours 8 Mg at 3.39 Å, 6 Ba at 3.90 Å
Mg ×4 at 0.0000 0.5000 0.2500; neighbours 4 Mg at 3.39 Å, 4 Ba at 3.39 Å
Volume 119.8 Å³ per formula unit, formation energy -0.041 eV/atom

BaTeS4O8
Space group P-1 (No. 2), 28 atoms in the conventional cell
Cell: a = 4.752 Å, b = 10.743 Å, c = 11.772 Å, α = 116.87 °, β = 99.14 °, γ = 90.00 °
Ba ×2 at 0.1926 0.7851 0.5709; neighbours 9 O at 2.67–3.08 Å
Te ×2 at 0.6532 0.6232 0.2437; neighbours 1 O at 1.81 Å, 2 S at 2.47 Å
S ×2 at 0.3263 0.7348 0.1383; neighbours 1 S at 2.09 Å, 1 Te at 2.47 Å
S ×2 at 0.6759 0.5921 0.8617; neighbours 1 S at 2.09 Å, 1 Te at 2.47 Å
S ×2 at 0.2195 0.9048 0.3000; neighbours 3 O at 1.44–1.46 Å, 1 S at 2.09 Å
S ×2 at 0.7803 0.6029 0.7001; neighbours 3 O at 1.44–1.46 Å, 1 S at 2.09 Å
O ×2 at 0.6088 0.7064 0.4117; neighbours 1 Te at 1.81 Å, 2 Ba at 2.81–2.97 Å
O ×2 at 0.5367 0.9230 0.8489; neighbours 1 Ba at 3.08 Å
O ×2 at 0.4848 0.9852 0.3754; neighbours 1 S at 1.44 Å, 1 Ba at 2.67 Å
O ×2 at 0.5143 0.6086 0.6251; neighbours 1 S at 1.44 Å, 1 Ba at 2.67 Å
O ×2 at 0.0305 0.9762 0.2444; neighbours 1 S at 1.45 Å, 1 Ba at 2.85 Å
O ×2 at 0.9688 0.7296 0.7557; neighbours 1 S at 1.45 Å, 1 Ba at 2.85 Å
O ×2 at 0.0745 0.8443 0.3662; neighbours 1 S at 1.46 Å, 1 Ba at 2.74 Å
O ×2 at 0.9256 0.4771 0.6334; neighbours 1 S at 1.46 Å, 1 Ba at 2.74 Å
Volume 263.7 Å³ per formula unit, formation energy -1.154 eV/atom

Ba2MgHoNbO6
Space group Immm (No. 71), 22 atoms in the conventional cell
Cell: a = 5.903 Å, b = 6.161 Å, c = 9.166 Å
Ba ×4 at 0.0000 0.5000 0.6898; neighbours 12 O at 2.86–3.47 Å
Ho ×2 at 0.5000 0.5000 0.0000; neighbours 6 O at 2.17–2.40 Å
Mg ×2 at 0.5000 0.0000 0.5000; neighbours 4 O at 1.99 Å
Nb ×2 at 0.0000 0.0000 0.0000; neighbours 6 O at 2.10–2.18 Å
O ×4 at 0.0000 0.0000 0.7617; neighbours 1 Nb at 2.18 Å, 1 Ho at 2.40 Å, 4 Ba at 2.99–3.15 Å
O ×8 at 0.2284 0.2622 0.0000; neighbours 1 Mg at 1.99 Å, 1 Nb at 2.10 Å, 1 Ho at 2.17 Å, 4 Ba at 2.86–3.47 Å
Volume 166.7 Å³ per formula unit, formation energy -2.760 eV/atom

Na4CaFe4P6O24
Space group C2 (No. 5), 78 atoms in the conventional cell
Cell: a = 13.099 Å, b = 14.573 Å, c = 7.122 Å, β = 120.91 °
Na ×4 at 0.4289 0.0925 0.1339; neighbours 5 O at 2.25–2.48 Å
Na ×2 at 0.5000 0.5060 0.0000; neighbours 6 O at 2.31–2.42 Å
Na ×2 at 0.5000 0.9138 0.0000; neighbours 4 O at 2.45 Å
Ca ×2 at 0.5000 0.2671 0.5000; neighbours 6 O at 2.26–2.36 Å
Fe ×4 at 0.7819 0.8875 0.0295; neighbours 4 O at 1.71–2.29 Å
Fe ×4 at 0.8452 0.1302 0.5035; neighbours 4 O at 1.96–2.23 Å
P ×4 at 0.3817 0.6998 0.1236; neighbours 4 O at 1.48–1.63 Å, 1 P at 2.46 Å
P ×2 at 0.5000 0.4710 0.5000; neighbours 4 O at 1.53 Å
P ×4 at 0.2359 0.1714 0.2726; neighbours 3 O at 1.49–1.76 Å, 1 P at 2.46 Å
P ×2 at 0.5000 0.3063 0.0000; neighbours 4 O at 1.52–1.57 Å
O ×4 at 0.6934 0.7646 0.0908; neighbours 2 P at 1.63–1.76 Å, 1 Fe at 2.29 Å
O ×4 at 0.3113 0.6933 0.2344; neighbours 1 P at 1.49 Å, 1 Fe at 1.96 Å
O ×4 at 0.4901 0.7212 0.7469; neighbours 1 P at 1.48 Å, 1 Fe at 2.23 Å
O ×4 at 0.6502 0.9456 0.9015; neighbours 1 Fe at 1.71 Å, 2 Na at 2.33–2.45 Å
O ×4 at 0.8977 0.9060 0.3460; neighbours 1 P at 1.54 Å, 1 Fe at 1.99 Å, 1 Ca at 2.36 Å
O ×4 at 0.3624 0.1549 0.3411; neighbours 1 P at 1.49 Å, 1 Na at 2.25 Å, 1 Ca at 2.26 Å
O ×4 at 0.8523 0.1136 0.9598; neighbours 2 P at 1.62–1.68 Å, 1 Na at 2.39 Å
O ×4 at 0.3908 0.3722 0.9250; neighbours 1 P at 1.57 Å, 1 Fe at 1.93 Å, 1 Na at 2.31 Å
O ×4 at 0.5132 0.2495 0.1903; neighbours 1 P at 1.52 Å, 1 Ca at 2.31 Å, 1 Na at 2.48 Å
O ×4 at 0.7214 0.0316 0.3821; neighbours 1 O at 1.33 Å, 1 Fe at 2.00 Å
O ×4 at 0.9678 0.0320 0.6371; neighbours 1 P at 1.53 Å, 1 Fe at 1.99 Å, 1 Na at 2.42 Å
O ×4 at 0.3865 0.0483 0.7881; neighbours 1 O at 1.33 Å, 3 Na at 2.28–2.45 Å
Volume 583.2 Å³ per formula unit, formation energy -1.906 eV/atom

CsMg14Cr
Space group Amm2 (No. 38), 32 atoms in the conventional cell
Cell: a = 10.756 Å, b = 6.461 Å, c = 11.315 Å
Cs ×2 at 0.5000 0.5000 0.7086; neighbours 14 Mg at 3.16–4.30 Å, 2 Cr at 3.28 Å
Mg ×2 at 0.0000 0.5000 0.6566; neighbours 12 Mg at 3.07–3.34 Å
Mg ×2 at 0.0000 0.0000 0.6585; neighbours 12 Mg at 3.18–3.40 Å
Mg ×4 at 0.5000 0.7339 0.4427; neighbours 1 Cr at 2.98 Å, 6 Mg at 3.02–3.44 Å, 2 Cs at 3.16–3.37 Å
Mg ×4 at 0.0000 0.7385 0.4107; neighbours 12 Mg at 3.01–3.39 Å
Mg ×8 at 0.2411 0.7561 0.5751; neighbours 10 Mg at 3.15–3.36 Å, 1 Cr at 3.33 Å, 1 Cs at 3.57 Å
Mg ×4 at 0.2169 0.0000 0.3329; neighbours 9 Mg at 3.01–3.36 Å, 1 Cs at 3.35 Å
Mg ×4 at 0.2650 0.5000 0.3232; neighbours 1 Cr at 3.15 Å, 11 Mg at 3.23–3.40 Å, 2 Cs at 4.30 Å
Cr ×2 at 0.5000 0.0000 0.6576; neighbours 8 Mg at 2.98–3.33 Å, 2 Cs at 3.28 Å
Volume 393.1 Å³ per formula unit, formation energy 0.238 eV/atom

Na4Al3Si3CNO13
Space group Ccc2 (No. 37), 100 atoms in the conventional cell
Cell: a = 12.488 Å, b = 12.495 Å, c = 9.122 Å
Na ×8 at 0.7499 0.9380 0.2003; neighbours 6 O at 2.29–2.97 Å
Na ×8 at 0.5650 0.2499 0.3009; neighbours 5 O at 2.30–3.01 Å, 1 N at 2.42 Å
Al ×8 at 0.3764 0.6245 0.9988; neighbours 4 O at 1.73 Å
Al ×4 at 0.5000 0.0000 0.2478; neighbours 4 O at 1.74 Å
Si ×8 at 0.6235 0.1241 0.9983; neighbours 4 O at 1.62 Å
Si ×4 at 0.5000 0.5000 0.2483; neighbours 4 O at 1.62 Å
C ×4 at 0.7500 0.7500 0.0085; neighbours 1 N at 1.19 Å, 1 O at 1.22 Å
N ×4 at 0.2500 0.7500 0.3784; neighbours 1 C at 1.19 Å, 2 Na at 2.42 Å
O ×8 at 0.5995 0.2447 0.0535; neighbours 1 Si at 1.62 Å, 1 Al at 1.73 Å, 1 Na at 2.30 Å
O ×8 at 0.6035 0.0448 0.1364; neighbours 1 Si at 1.62 Å, 1 Al at 1.74 Å, 2 Na at 2.34–3.01 Å
O ×4 at 0.7500 0.7500 0.1423; neighbours 1 C at 1.22 Å, 2 Na at 2.41 Å
O ×8 at 0.9011 0.0408 0.1480; neighbours 1 Si at 1.62 Å, 1 Al at 1.74 Å, 2 Na at 2.33–2.99 Å
O ×8 at 0.4587 0.4012 0.3482; neighbours 1 Si at 1.62 Å, 1 Al at 1.75 Å, 2 Na at 2.35–2.97 Å
O ×8 at 0.4541 0.1032 0.3586; neighbours 1 Si at 1.62 Å, 1 Al at 1.74 Å, 2 Na at 2.36–2.97 Å
O ×8 at 0.7450 0.8962 0.4443; neighbours 1 Si at 1.62 Å, 1 Al at 1.73 Å, 1 Na at 2.29 Å
Volume 355.9 Å³ per formula unit, formation energy -2.801 eV/atom

Ba2CaI6
Space group P1 (No. 1), 36 atoms in the conventional cell
Cell: a = 8.136 Å, b = 8.138 Å, c = 24.056 Å, α = 86.25 °, β = 89.89 °, γ = 89.99 °
Ba ×1 at 0.5041 0.9318 0.8366; neighbours 8 I at 3.44–3.65 Å
Ba ×1 at 0.9935 0.9744 0.6665; neighbours 8 I at 3.48–3.64 Å
Ba ×1 at 0.9970 0.0398 0.3335; neighbours 8 I at 3.46–3.65 Å
Ba ×1 at 0.5045 0.0662 0.1634; neighbours 8 I at 3.45–3.70 Å
Ba ×1 at 0.4889 0.4579 0.6667; neighbours 8 I at 3.47–3.67 Å
Ba ×1 at 0.9861 0.4359 0.8367; neighbours 8 I at 3.46–3.68 Å
Ba ×1 at 0.9870 0.5711 0.1633; neighbours 8 I at 3.43–3.66 Å
Ba ×1 at 0.4927 0.5222 0.3333; neighbours 8 I at 3.47–3.68 Å
Ca ×1 at 0.0760 0.0025 0.9998; neighbours 6 I at 3.04–3.19 Å
Ca ×1 at 0.5931 0.9181 0.4998; neighbours 6 I at 3.07–3.22 Å
Ca ×1 at 0.0917 0.5791 0.4999; neighbours 6 I at 3.07–3.23 Å
Ca ×1 at 0.4140 0.5008 0.0001; neighbours 6 I at 3.04–3.19 Å
I ×1 at 0.6809 0.1981 0.4130; neighbours 1 Ca at 3.07 Å, 2 Ba at 3.50 Å
I ×1 at 0.8086 0.1175 0.9179; neighbours 1 Ca at 3.04 Å, 2 Ba at 3.46–3.56 Å
I ×1 at 0.1779 0.2779 0.0792; neighbours 2 Ca at 3.15–3.19 Å, 2 Ba at 3.58–3.70 Å
I ×1 at 0.6784 0.1630 0.5872; neighbours 1 Ca at 3.07 Å, 2 Ba at 3.49–3.52 Å
I ×1 at 0.2428 0.1901 0.7548; neighbours 4 Ba at 3.50–3.57 Å
I ×1 at 0.2546 0.2994 0.2453; neighbours 4 Ba at 3.47–3.60 Å
I ×1 at 0.7566 0.3006 0.2483; neighbours 4 Ba at 3.46–3.54 Å
I ×1 at 0.7433 0.2099 0.7517; neighbours 4 Ba at 3.46–3.54 Å
I ×1 at 0.6800 0.3851 0.0824; neighbours 1 Ca at 3.04 Å, 2 Ba at 3.45–3.57 Å
I ×1 at 0.1777 0.3001 0.5874; neighbours 1 Ca at 3.07 Å, 2 Ba at 3.47–3.50 Å
I ×1 at 0.3113 0.2263 0.9205; neighbours 2 Ca at 3.15–3.19 Å, 2 Ba at 3.59–3.68 Å
I ×1 at 0.1811 0.3320 0.4133; neighbours 1 Ca at 3.08 Å, 2 Ba at 3.48 Å
I ×1 at 0.8109 0.7085 0.4176; neighbours 2 Ca at 3.16–3.22 Å, 2 Ba at 3.60–3.68 Å
I ×1 at 0.6825 0.6175 0.9179; neighbours 1 Ca at 3.05 Å, 2 Ba at 3.44–3.53 Å
I ×1 at 0.3107 0.7779 0.0793; neighbours 2 Ca at 3.16–3.19 Å, 2 Ba at 3.57–3.66 Å
I ×1 at 0.8071 0.6749 0.5819; neighbours 2 Ca at 3.17–3.22 Å, 2 Ba at 3.61–3.67 Å
I ×1 at 0.2439 0.6929 0.7516; neighbours 4 Ba at 3.51–3.60 Å
I ×1 at 0.2370 0.7987 0.2485; neighbours 4 Ba at 3.50–3.62 Å
I ×1 at 0.7353 0.8000 0.2516; neighbours 4 Ba at 3.48–3.57 Å
I ×1 at 0.7436 0.7083 0.7484; neighbours 4 Ba at 3.48–3.59 Å
I ×1 at 0.3073 0.7900 0.5820; neighbours 2 Ca at 3.18–3.22 Å, 2 Ba at 3.59–3.64 Å
I ×1 at 0.8088 0.8848 0.0823; neighbours 1 Ca at 3.05 Å, 2 Ba at 3.43–3.53 Å
I ×1 at 0.1803 0.7264 0.9205; neighbours 2 Ca at 3.16–3.19 Å, 2 Ba at 3.57–3.65 Å
I ×1 at 0.3106 0.8201 0.4176; neighbours 2 Ca at 3.17–3.23 Å, 2 Ba at 3.58–3.65 Å
Volume 397.3 Å³ per formula unit, formation energy -1.980 eV/atom

C4H12As3NS5
Space group P-1 (No. 2), 100 atoms in the conventional cell
Cell: a = 9.423 Å, b = 10.365 Å, c = 13.709 Å, α = 91.82 °, β = 98.24 °, γ = 93.18 °
As ×2 at 0.0491 0.9663 0.6227; neighbours 3 S at 2.26 Å
As ×2 at 0.1825 0.7645 0.8129; neighbours 3 S at 2.26–2.29 Å
As ×2 at 0.1659 0.2783 0.7034; neighbours 3 S at 2.20–2.30 Å
As ×2 at 0.1907 0.6004 0.0278; neighbours 3 S at 2.17–2.30 Å
As ×2 at 0.3988 0.4865 0.8656; neighbours 3 S at 2.25–2.30 Å
As ×2 at 0.4016 0.0722 0.5772; neighbours 4 S at 2.21–2.63 Å
H ×2 at 0.0336 0.5310 0.3737; neighbours 1 C at 1.09 Å
H ×2 at 0.1031 0.6366 0.4777; neighbours 1 C at 1.09 Å
H ×2 at 0.2808 0.9822 0.9845; neighbours 1 C at 1.09 Å
H ×2 at 0.1463 0.4699 0.4755; neighbours 1 C at 1.09 Å
H ×2 at 0.1378 0.6826 0.2669; neighbours 1 C at 1.09 Å
H ×2 at 0.1127 0.0482 0.1447; neighbours 1 C at 1.09 Å
H ×2 at 0.2074 0.7849 0.3729; neighbours 1 C at 1.09 Å
H ×2 at 0.3689 0.1403 0.9835; neighbours 1 C at 1.09 Å
H ×2 at 0.1919 0.4598 0.2618; neighbours 1 C at 1.09 Å
H ×2 at 0.2065 0.9051 0.1297; neighbours 1 C at 1.09 Å
H ×2 at 0.2409 0.0011 0.2431; neighbours 1 C at 1.09 Å
H ×2 at 0.2966 0.3933 0.3648; neighbours 1 C at 1.09 Å
H ×2 at 0.1846 0.1243 0.9983; neighbours 1 C at 1.09 Å
H ×2 at 0.2384 0.2570 0.1479; neighbours 1 C at 1.09 Å
H ×2 at 0.3258 0.7285 0.2920; neighbours 1 C at 1.09 Å
H ×2 at 0.3584 0.7022 0.5067; neighbours 1 C at 1.09 Å
H ×2 at 0.4512 0.9235 0.8842; neighbours 1 C at 1.09 Å
H ×2 at 0.3893 0.5346 0.5089; neighbours 1 C at 1.09 Å
H ×2 at 0.3805 0.5037 0.2892; neighbours 1 C at 1.09 Å
H ×2 at 0.5041 0.9758 0.7718; neighbours 1 C at 1.09 Å
H ×2 at 0.3705 0.2099 0.2456; neighbours 1 C at 1.09 Å
H ×2 at 0.4740 0.6368 0.4276; neighbours 1 C at 1.09 Å
H ×2 at 0.5431 0.0797 0.8802; neighbours 1 C at 1.09 Å
H ×2 at 0.5759 0.7319 0.8663; neighbours 1 C at 1.09 Å
C ×2 at 0.1240 0.5542 0.4316; neighbours 3 H at 1.09 Å, 1 N at 1.49 Å
C ×2 at 0.2289 0.7053 0.3244; neighbours 3 H at 1.09 Å, 1 N at 1.49 Å
C ×2 at 0.2133 0.0023 0.1633; neighbours 3 H at 1.09 Å, 1 N at 1.49 Å
C ×2 at 0.2830 0.4779 0.3200; neighbours 3 H at 1.09 Å, 1 N at 1.49 Å
C ×2 at 0.3787 0.6179 0.4628; neighbours 3 H at 1.09 Å, 1 N at 1.49 Å
C ×2 at 0.2879 0.0815 0.0138; neighbours 3 H at 1.09 Å, 1 N at 1.49 Å
C ×2 at 0.3412 0.2143 0.1661; neighbours 3 H at 1.09 Å, 1 N at 1.49 Å
C ×2 at 0.5320 0.9799 0.8517; neighbours 3 H at 1.09 Å, 1 N at 1.49 Å
S ×2 at 0.0266 0.6770 0.9065; neighbours 2 As at 2.26–2.30 Å
S ×2 at 0.0118 0.2205 0.3069; neighbours 2 As at 2.27–2.29 Å
S ×2 at 0.1159 0.0812 0.7675; neighbours 2 As at 2.27–2.30 Å
S ×2 at 0.2261 0.4080 0.9488; neighbours 2 As at 2.25–2.30 Å
S ×2 at 0.1818 0.2193 0.5498; neighbours 2 As at 2.20–2.63 Å
S ×2 at 0.2670 0.5889 0.7398; neighbours 2 As at 2.29–2.30 Å
S ×2 at 0.2622 0.8911 0.5984; neighbours 2 As at 2.26–2.28 Å
S ×2 at 0.3792 0.7148 1.0000; neighbours 1 As at 2.17 Å
S ×2 at 0.4013 0.3035 0.7682; neighbours 2 As at 2.27–2.29 Å
S ×2 at 0.3981 0.0784 0.4158; neighbours 2 As at 2.21–2.51 Å
N ×2 at 0.2534 0.5889 0.3844; neighbours 4 C at 1.49 Å
N ×2 at 0.3279 0.0797 0.1230; neighbours 4 C at 1.49 Å
Volume 330.5 Å³ per formula unit, formation energy -0.172 eV/atom

BaMnO3 polymorphs (±7 meV/atom)

A) P6_3/mmc, 66.8 Å³ per formula unit, energy above the lowest 6 meV/atom; a = 5.671 Å, c = 4.800 Å
   Ba: 12 O at 2.84–3.00 Å
   Mn: 6 O at 1.90 Å, 2 Mn at 2.40 Å
   O: 2 Mn at 1.90 Å, 4 Ba at 2.84–3.00 Å

B) Cm, 61.2 Å³ per formula unit, energy above the lowest 120 meV/atom; a = 5.615 Å, b = 5.555 Å, c = 3.924 Å, β = 90.8 °
   Ba: 12 O at 2.75–2.87 Å
   Mn: 6 O at 1.81–2.15 Å
   O: 2 Mn at 1.81–2.15 Å, 4 Ba at 2.75–2.87 Å

C) R-3m, 65.0 Å³ per formula unit, energy above the lowest 2 meV/atom; a = 5.652 Å, c = 35.221 Å
   Ba: 12 O at 2.83–3.06 Å
   Mn: 6 O at 1.88–1.92 Å, 1 to 2 Mn at 2.42–2.46 Å
   O: 2 Mn at 1.88–1.92 Å, 4 Ba at 2.83–3.06 Å

D) P6_3/mmc, 64.5 Å³ per formula unit, energy above the lowest 1 meV/atom; a = 5.647 Å, c = 18.686 Å
   Ba: 12 O at 2.82–3.02 Å
   Mn: 6 O at 1.88–1.92 Å, 1 to 2 Mn at 2.43–2.46 Å
   O: 2 Mn at 1.88–1.92 Å, 4 Ba at 2.82–3.02 Å

E) R-3m, 63.8 Å³ per formula unit, energy above the lowest 0 meV/atom; a = 5.640 Å, c = 20.844 Å
   Ba: 12 O at 2.82–2.93 Å
   Mn: 6 O at 1.89–1.92 Å, 1 to 2 Mn at 2.47 Å
   O: 2 Mn at 1.89–1.92 Å, 4 Ba at 2.82–2.93 Å

F) P-6m2, 63.9 Å³ per formula unit, energy above the lowest 4 meV/atom; a = 5.637 Å, c = 13.939 Å
   Ba: 12 O at 2.82–3.02 Å
   Mn: 6 O at 1.88–1.93 Å, 1 to 2 Mn at 2.43–2.52 Å
   O: 2 Mn at 1.88–1.93 Å, 4 Ba at 2.82–3.02 Å

G) P6_3/mmc, 62.7 Å³ per formula unit, energy above the lowest 8 meV/atom; a = 5.617 Å, c = 9.184 Å
   Ba: 12 O at 2.81–2.93 Å
   Mn: 6 O at 1.90–1.92 Å, 1 Mn at 2.52 Å
   O: 2 Mn at 1.90–1.92 Å, 4 Ba at 2.81–2.93 Å

H) P6_3cm, 67.0 Å³ per formula unit, energy above the lowest 6 meV/atom; a = 9.824 Å, c = 4.808 Å
   Ba: 12 O at 2.84–3.15 Å
   Mn: 6 O at 1.90 Å, 2 Mn at 2.40 Å
   O: 2 Mn at 1.90 Å, 4 Ba at 2.84–3.15 Å